Relaxed crystal structures (computed, ±5 kJ/mol per atom)

### Rb4MgH12Se8O24
Space group P1 (No. 1), 49 atoms in the conventional cell
Cell: a = 5.995 Å, b = 6.097 Å, c = 23.533 Å, α = 89.59 °, β = 89.01 °, γ = 89.97 °
Rb ×1 at 0.9758 0.2275 0.3515; neighbours 7 O at 2.78–3.72 Å
Rb ×1 at 0.5241 0.2444 0.6484; neighbours 7 O at 2.78–3.72 Å
Rb ×1 at 0.5056 0.7670 0.1072; neighbours 7 O at 2.86–3.49 Å
Rb ×1 at 0.9944 0.7708 0.8928; neighbours 7 O at 2.87–3.50 Å
Mg ×1 at 0.7496 0.2328 0.0000; neighbours 2 O at 2.05 Å
H ×1 at 0.9610 0.9972 0.0657; neighbours 1 O at 0.99 Å
H ×1 at 0.5396 0.9994 0.9344; neighbours 1 O at 0.99 Å
H ×1 at 0.4176 0.9338 0.4138; neighbours 1 O at 0.97 Å
H ×1 at 0.0809 0.9562 0.5867; neighbours 1 O at 0.97 Å
H ×1 at 0.7020 0.4559 0.2412; neighbours 1 O at 1.02 Å
H ×1 at 0.7980 0.4662 0.7587; neighbours 1 O at 1.02 Å
H ×1 at 0.2173 0.5528 0.2210; neighbours 1 O at 1.00 Å
H ×1 at 0.2829 0.5622 0.7790; neighbours 1 O at 1.00 Å
H ×1 at 0.3453 0.2966 0.1290; neighbours 1 O at 1.02 Å
H ×1 at 0.1547 0.3011 0.8709; neighbours 1 O at 1.02 Å
H ×1 at 0.8032 0.7031 0.3395; neighbours 1 O at 1.01 Å
H ×1 at 0.6968 0.7192 0.6605; neighbours 1 O at 1.01 Å
Se ×1 at 0.9673 0.2973 0.1238; neighbours 3 O at 1.65–1.77 Å
Se ×1 at 0.5327 0.3020 0.8760; neighbours 3 O at 1.65–1.77 Å
Se ×1 at 0.4260 0.6771 0.3450; neighbours 3 O at 1.61–1.80 Å
Se ×1 at 0.0741 0.6939 0.6551; neighbours 3 O at 1.61–1.80 Å
Se ×1 at 0.4611 0.1568 0.2366; neighbours 3 O at 1.66–1.76 Å
Se ×1 at 0.0391 0.1671 0.7634; neighbours 3 O at 1.66–1.76 Å
Se ×1 at 0.9594 0.8321 0.2256; neighbours 3 O at 1.66–1.77 Å
Se ×1 at 0.5407 0.8419 0.7744; neighbours 3 O at 1.66–1.77 Å
O ×1 at 0.9805 0.0140 0.1073; neighbours 1 H at 0.99 Å, 1 Se at 1.77 Å, 2 Rb at 3.22–3.49 Å
O ×1 at 0.5206 0.0180 0.8927; neighbours 1 H at 0.99 Å, 1 Se at 1.77 Å, 2 Rb at 3.21–3.50 Å
O ×1 at 0.3841 0.9467 0.3738; neighbours 1 H at 0.97 Å, 1 Se at 1.80 Å, 1 Rb at 3.04 Å
O ×1 at 0.1149 0.9660 0.6267; neighbours 1 H at 0.97 Å, 1 Se at 1.80 Å, 1 Rb at 3.04 Å
O ×1 at 0.2264 0.2990 0.2452; neighbours 1 Se at 1.66 Å, 1 Rb at 2.93 Å
O ×1 at 0.2733 0.3102 0.7546; neighbours 1 Se at 1.66 Å, 1 Rb at 2.93 Å
O ×1 at 0.7663 0.6566 0.2042; neighbours 1 Se at 1.66 Å, 1 Rb at 2.86 Å
O ×1 at 0.7344 0.6655 0.7956; neighbours 1 Se at 1.66 Å, 1 Rb at 2.87 Å
O ×1 at 0.2367 0.3643 0.1012; neighbours 1 H at 1.02 Å, 1 Se at 1.74 Å, 1 Rb at 2.94 Å
O ×1 at 0.2632 0.3673 0.8988; neighbours 1 H at 1.02 Å, 1 Se at 1.74 Å, 1 Rb at 2.94 Å
O ×1 at 0.6976 0.6456 0.3700; neighbours 1 H at 1.01 Å, 1 Se at 1.75 Å, 1 Rb at 3.08 Å
O ×1 at 0.8027 0.6636 0.6301; neighbours 1 H at 1.01 Å, 1 Se at 1.75 Å, 1 Rb at 3.08 Å
O ×1 at 0.5251 0.1830 0.1673; neighbours 1 Se at 1.67 Å, 1 Rb at 2.92 Å
O ×1 at 0.9753 0.1896 0.8326; neighbours 1 Se at 1.67 Å, 1 Rb at 2.91 Å
O ×1 at 0.9768 0.7998 0.2958; neighbours 1 Se at 1.67 Å, 2 Rb at 2.93–3.72 Å
O ×1 at 0.5227 0.8134 0.7041; neighbours 1 Se at 1.67 Å, 2 Rb at 2.93–3.72 Å
O ×1 at 0.8320 0.4091 0.0703; neighbours 1 Se at 1.65 Å, 1 Mg at 2.05 Å, 1 Rb at 3.05 Å
O ×1 at 0.6679 0.4117 0.9295; neighbours 1 Se at 1.65 Å, 1 Mg at 2.05 Å, 1 Rb at 3.05 Å
O ×1 at 0.2934 0.5206 0.3895; neighbours 1 Se at 1.61 Å, 1 Rb at 2.78 Å
O ×1 at 0.2073 0.5413 0.6104; neighbours 1 Se at 1.61 Å, 1 Rb at 2.78 Å
O ×1 at 0.6607 0.3286 0.2674; neighbours 1 H at 1.02 Å, 1 Se at 1.76 Å, 1 Rb at 2.82 Å
O ×1 at 0.8388 0.3400 0.7326; neighbours 1 H at 1.02 Å, 1 Se at 1.76 Å, 1 Rb at 2.82 Å
O ×1 at 0.2089 0.7020 0.2030; neighbours 1 H at 1.00 Å, 1 Se at 1.77 Å, 1 Rb at 2.87 Å
O ×1 at 0.2917 0.7103 0.7971; neighbours 1 H at 1.00 Å, 1 Se at 1.77 Å, 1 Rb at 2.87 Å
Volume 860.0 Å³ per formula unit, formation energy -5127 kJ/mol

### Rb2MgH12Se2O14
Space group P2_1/c (No. 14), 62 atoms in the conventional cell
Cell: a = 6.303 Å, b = 12.489 Å, c = 9.318 Å, β = 104.84 °
Rb ×4 at 0.1622 0.3423 0.3678; neighbours 9 O at 2.85–3.64 Å
Mg ×2 at 0.5000 0.0000 0.5000; neighbours 6 O at 2.02–2.09 Å
H ×4 at 0.8389 0.0563 0.4019; neighbours 1 O at 0.98 Å
H ×4 at 0.1676 0.8621 0.4733; neighbours 1 O at 0.98 Å
H ×4 at 0.4962 0.8157 0.3546; neighbours 1 O at 0.98 Å
H ×4 at 0.5728 0.4050 0.2650; neighbours 1 O at 0.98 Å
H ×4 at 0.5925 0.6251 0.2409; neighbours 1 O at 0.98 Å
H ×4 at 0.1854 0.0875 0.2908; neighbours 1 O at 0.98 Å
Se ×4 at 0.2266 0.6363 0.4053; neighbours 4 O at 1.63 Å
O ×4 at 0.7907 0.0649 0.4929; neighbours 2 H at 0.98 Å, 1 Mg at 2.02 Å
O ×4 at 0.7299 0.4321 0.4407; neighbours 1 Se at 1.63 Å, 3 Rb at 3.18–3.64 Å
O ×4 at 0.5220 0.8908 0.3343; neighbours 2 H at 0.98 Å, 1 Mg at 2.09 Å, 1 Rb at 3.13 Å
O ×4 at 0.0662 0.7387 0.4114; neighbours 1 Se at 1.64 Å, 2 Rb at 2.93–2.97 Å
O ×4 at 0.4595 0.6788 0.3772; neighbours 1 Se at 1.64 Å, 1 Rb at 2.92 Å
O ×4 at 0.3372 0.1078 0.3381; neighbours 2 H at 0.98 Å, 1 Mg at 2.09 Å, 1 Rb at 3.17 Å
O ×4 at 0.0991 0.5587 0.2683; neighbours 1 Se at 1.64 Å, 1 Rb at 2.85 Å
Volume 354.5 Å³ per formula unit, formation energy -4123 kJ/mol